Crystal structure (calculated, machine-learned potential, ±3 kJ/mol per atom)

### RbNa3Li12Si4O16
Space group I4/m (No. 87), 72 atoms in the conventional cell
Cell: a = 10.816 Å, c = 6.255 Å
Rb ×2 at 0.5000 0.5000 0.5000; neighbours 12 O at 2.91–3.71 Å
Na ×4 at 0.5000 0.0000 0.7500; neighbours 8 O at 2.45–2.71 Å
Na ×2 at 0.5000 0.5000 0.0000; neighbours 8 O at 2.67 Å
Li ×8 at 0.4269 0.2149 0.5000; neighbours 4 O at 1.88–2.02 Å
Li ×16 at 0.2340 0.1072 0.2556; neighbours 4 O at 1.88–2.11 Å
Si ×8 at 0.2801 0.9254 0.5000; neighbours 4 O at 1.63–1.64 Å
O ×16 at 0.8039 0.0837 0.2833; neighbours 1 Si at 1.63 Å, 3 Li at 1.90–2.11 Å, 1 Na at 2.67 Å, 1 Rb at 2.91 Å
O ×8 at 0.4346 0.8389 0.0000; neighbours 1 Si at 1.64 Å, 3 Li at 1.88–1.96 Å, 2 Na at 2.45 Å
O ×8 at 0.3930 0.8263 0.5000; neighbours 1 Si at 1.63 Å, 3 Li at 1.88–2.00 Å, 2 Na at 2.71 Å, 1 Rb at 3.71 Å
Volume 365.9 Å³ per formula unit, formation energy -9125 kJ/mol
Same arrangement of atoms: CsNa3Li12Ge4O16, RbNa3Li12Ti4O16

* * *

Crystal structures

### Li3Co3NiO8
Space group R-3m (No. 166), 45 atoms in the conventional cell
Cell: a = 5.577 Å, c = 14.074 Å
Li ×9 at 0.3333 0.1667 0.1667; neighbours 6 O at 2.08 Å
Co ×9 at 0.1667 0.8333 0.3333; neighbours 6 O at 1.91 Å
Ni ×3 at 0.0000 0.0000 0.0000; neighbours 6 O at 1.87 Å
O ×18 at 0.5034 0.0068 0.2626; neighbours 1 Ni at 1.87 Å, 2 Co at 1.91 Å, 2 Li at 2.09 Å
O ×6 at 0.0000 0.0000 0.2606; neighbours 3 Co at 1.91 Å, 3 Li at 2.08 Å
Volume 126.4 Å³ per formula unit, formation energy -2317 kJ/mol
Same arrangement of atoms: Li3Ti3VO8, Li3MnCr3O8, Li3Fe3NbO8, Li3Co3FeO8

### EuZr3F15
Space group P-1 (No. 2), 76 atoms in the conventional cell
Cell: a = 8.095 Å, b = 8.103 Å, c = 16.216 Å, α = 100.01 °, β = 100.10 °, γ = 99.97 °
Eu ×2 at 0.8232 0.6761 0.1257; neighbours 8 F at 2.26–2.36 Å
Eu ×2 at 0.3180 0.7517 0.5877; neighbours 8 F at 2.26–2.33 Å
F ×2 at 0.5387 0.9629 0.1183; neighbours 2 Zr at 2.11–2.14 Å
F ×2 at 0.8541 0.9659 0.1617; neighbours 1 Zr at 2.00 Å, 1 Eu at 2.28 Å
F ×2 at 0.7949 0.0026 0.3937; neighbours 1 Zr at 1.99 Å, 1 Eu at 2.33 Å
F ×2 at 0.3516 0.8081 0.2202; neighbours 2 Zr at 2.08–2.16 Å
F ×2 at 0.0520 0.7594 0.2378; neighbours 1 Zr at 2.02 Å, 1 Eu at 2.27 Å
F ×2 at 0.5426 0.9772 0.6377; neighbours 1 Zr at 2.02 Å, 1 Eu at 2.26 Å
F ×2 at 0.0682 0.6928 0.0737; neighbours 1 Zr at 2.02 Å, 1 Eu at 2.28 Å
F ×2 at 0.3203 0.8595 0.4654; neighbours 1 Zr at 2.01 Å, 1 Eu at 2.30 Å
F ×2 at 0.8416 0.9453 0.6562; neighbours 2 Zr at 2.12–2.16 Å
F ×2 at 0.7670 0.0032 0.8841; neighbours 2 Zr at 2.03–2.22 Å
F ×2 at 0.5350 0.6508 0.0927; neighbours 1 Zr at 2.02 Å, 1 Eu at 2.26 Å
F ×2 at 0.7214 0.7293 0.2521; neighbours 1 Zr at 1.99 Å, 1 Eu at 2.34 Å
F ×2 at 0.4968 0.7235 0.3612; neighbours 2 Zr at 2.04–2.23 Å
F ×2 at 0.3420 0.8279 0.7347; neighbours 1 Zr at 2.00 Å, 1 Eu at 2.32 Å
F ×2 at 0.0281 0.7476 0.7325; neighbours 2 Zr at 2.09–2.17 Å
F ×2 at 0.0313 0.6794 0.5772; neighbours 1 Zr at 2.02 Å, 1 Eu at 2.26 Å
F ×2 at 0.7703 0.7732 0.5051; neighbours 2 Zr at 2.01–2.26 Å
F ×2 at 0.0126 0.7722 0.3886; neighbours 2 Zr at 2.03–2.27 Å
F ×2 at 0.3108 0.8522 0.9739; neighbours 2 Zr at 2.11–2.12 Å
F ×2 at 0.1923 0.5531 0.3228; neighbours 2 Zr at 2.12–2.14 Å
F ×2 at 0.2714 0.5045 0.1379; neighbours 2 Zr at 1.99–2.32 Å
F ×2 at 0.5629 0.6487 0.5949; neighbours 1 Zr at 2.02 Å, 1 Eu at 2.27 Å
F ×2 at 0.7199 0.7245 0.7466; neighbours 2 Zr at 2.02–2.22 Å
F ×2 at 0.7448 0.4493 0.0138; neighbours 1 Zr at 2.04 Å, 1 Eu at 2.26 Å
F ×2 at 0.4904 0.7239 0.8640; neighbours 2 Zr at 2.02–2.27 Å
F ×2 at 0.2485 0.5307 0.4733; neighbours 1 Zr at 2.05 Å, 1 Eu at 2.26 Å
F ×2 at 0.7720 0.7849 0.0001; neighbours 1 Zr at 1.98 Å, 1 Eu at 2.36 Å
F ×2 at 0.0027 0.7773 0.8889; neighbours 2 Zr at 2.02–2.25 Å
F ×2 at 0.7309 0.4965 0.3588; neighbours 1 Zr at 1.99 Å, 1 Eu at 2.32 Å
F ×2 at 0.8198 0.4319 0.1776; neighbours 1 Zr at 2.01 Å, 1 Eu at 2.28 Å
Zr ×2 at 0.3254 0.7551 0.0877; neighbours 8 F at 2.02–2.32 Å
Zr ×2 at 0.2559 0.8224 0.3369; neighbours 8 F at 2.01–2.27 Å
Zr ×2 at 0.7560 0.7494 0.3782; neighbours 6 F at 1.99–2.04 Å
Zr ×2 at 0.2460 0.8248 0.8399; neighbours 8 F at 2.00–2.27 Å
Zr ×2 at 0.8199 0.6761 0.6275; neighbours 8 F at 2.02–2.26 Å
Zr ×2 at 0.7458 0.7473 0.8742; neighbours 6 F at 1.98–2.03 Å
Volume 252.1 Å³ per formula unit, formation energy -7349 kJ/mol